# Relaxed crystal structure (computed, ±0.03 eV per atom)

C3NClO
Space group Pnma (No. 62), 24 atoms in the conventional cell
Cell: a = 12.541 Å, b = 6.487 Å, c = 4.684 Å
C ×4 at 0.5930 0.7500 0.5502; neighbours 1 O at 1.18 Å, 2 C at 1.45 Å
C ×8 at 0.6467 0.8714 0.3349; neighbours 1 N at 1.42 Å, 2 C at 1.45–1.58 Å
N ×4 at 0.7187 0.7500 0.1739; neighbours 2 C at 1.42 Å, 1 Cl at 1.86 Å
Cl ×4 at 0.6482 0.2500 0.8476; neighbours 1 N at 1.86 Å
O ×4 at 0.5299 0.7500 0.7378; neighbours 1 C at 1.18 Å
Volume 95.3 Å³ per formula unit, formation energy 5.82 eV per formula unit